# Relaxed crystal structures (computed, ±0.03 eV per atom)

### V6O7F5
Space group Amm2 (No. 38), 36 atoms in the conventional cell
Cell: a = 8.957 Å, b = 6.311 Å, c = 6.775 Å
V ×4; neighbours 3 O at 1.91–1.96 Å, 3 F at 2.00–2.04 Å, 1 V at 2.86 Å
V ×2; neighbours 2 O at 1.88 Å, 4 F at 2.01 Å
V ×2; neighbours 5 O at 1.76–1.95 Å, 1 F at 2.28 Å
V ×4; neighbours 4 O at 1.96 Å, 2 F at 2.06 Å
O ×2; neighbours 3 V at 1.76–1.96 Å
O ×8; neighbours 3 V at 1.91–1.96 Å
O ×4; neighbours 3 V at 1.88–1.97 Å
F ×4; neighbours 3 V at 2.01–2.06 Å
F ×2; neighbours 3 V at 2.00–2.28 Å
F ×4; neighbours 3 V at 2.01–2.06 Å
Volume 191.5 Å³ per formula unit, formation energy -49.26 eV per formula unit

---

### VO2F
Space group P1 (No. 1), 24 atoms in the conventional cell
Cell: a = 5.115 Å, b = 5.243 Å, c = 11.650 Å, α = 78.56 °, β = 79.06 °, γ = 89.59 °
V ×1; neighbours 4 O at 1.61–2.21 Å, 2 F at 1.88–2.05 Å
V ×1; neighbours 4 O at 1.62–2.24 Å, 2 F at 1.92 Å
V ×1; neighbours 4 O at 1.62–2.21 Å, 2 F at 1.90 Å
V ×1; neighbours 4 O at 1.62–2.24 Å, 2 F at 1.89–2.08 Å
V ×1; neighbours 4 O at 1.62–2.26 Å, 2 F at 1.90 Å
V ×1; neighbours 4 O at 1.61–2.20 Å, 2 F at 1.92 Å
O ×1; neighbours 2 V at 1.62–2.20 Å
O ×1; neighbours 2 V at 1.63–2.17 Å
O ×1; neighbours 2 V at 1.62–2.24 Å
O ×1; neighbours 2 V at 1.62–2.21 Å
O ×1; neighbours 2 V at 1.64–2.11 Å
O ×1; neighbours 2 V at 1.65–1.97 Å
O ×1; neighbours 2 V at 1.63–2.14 Å
O ×1; neighbours 2 V at 1.64–2.15 Å
O ×1; neighbours 2 V at 1.61–2.24 Å
O ×1; neighbours 2 V at 1.62–2.21 Å
O ×1; neighbours 2 V at 1.68–1.94 Å
O ×1; neighbours 2 V at 1.61–2.26 Å
F ×1; neighbours 2 V at 1.92 Å
F ×1; neighbours 2 V at 1.92 Å
F ×1; neighbours 2 V at 1.90 Å
F ×1; neighbours 2 V at 1.91 Å
F ×1; neighbours 2 V at 1.89–2.05 Å
F ×1; neighbours 2 V at 1.88–2.08 Å
Volume 50.1 Å³ per formula unit, formation energy -9.86 eV per formula unit

---

### V2O3F3
Space group P1 (No. 1), 16 atoms in the conventional cell
Cell: a = 5.162 Å, b = 5.319 Å, c = 7.282 Å, α = 87.49 °, β = 88.64 °, γ = 89.74 °
V ×1; neighbours 3 O at 1.61–2.23 Å, 3 F at 1.90–2.02 Å
V ×1; neighbours 3 O at 1.60–2.20 Å, 3 F at 1.92–1.96 Å
V ×1; neighbours 3 O at 1.60–2.22 Å, 3 F at 1.92–1.96 Å
V ×1; neighbours 3 O at 1.61–2.23 Å, 3 F at 1.91–2.01 Å
O ×1; neighbours 2 V at 1.60–2.23 Å
O ×1; neighbours 2 V at 1.61–2.20 Å
O ×1; neighbours 2 V at 1.65–1.98 Å
O ×1; neighbours 2 V at 1.60–2.23 Å
O ×1; neighbours 2 V at 1.61–2.22 Å
O ×1; neighbours 2 V at 1.65–1.98 Å
F ×1; neighbours 2 V at 1.92–2.01 Å
F ×1; neighbours 2 V at 1.92–1.94 Å
F ×1; neighbours 2 V at 1.90–1.96 Å
F ×1; neighbours 2 V at 1.92–2.02 Å
F ×1; neighbours 2 V at 1.93–1.95 Å
F ×1; neighbours 2 V at 1.91–1.96 Å
Volume 99.8 Å³ per formula unit, formation energy -21.24 eV per formula unit

---

### V2O3F3
Space group P1 (No. 1), 16 atoms in the conventional cell
Cell: a = 5.153 Å, b = 5.319 Å, c = 7.274 Å, α = 87.38 °, β = 88.60 °, γ = 89.74 °
V ×1; neighbours 3 O at 1.60–2.20 Å, 3 F at 1.92–1.96 Å
V ×1; neighbours 3 O at 1.61–2.23 Å, 3 F at 1.90–2.01 Å
V ×1; neighbours 3 O at 1.61–2.23 Å, 3 F at 1.91–2.01 Å
V ×1; neighbours 3 O at 1.60–2.22 Å, 3 F at 1.92–1.96 Å
O ×1; neighbours 2 V at 1.61–2.20 Å
O ×1; neighbours 2 V at 1.60–2.23 Å
O ×1; neighbours 2 V at 1.65–1.98 Å
O ×1; neighbours 2 V at 1.61–2.22 Å
O ×1; neighbours 2 V at 1.60–2.23 Å
O ×1; neighbours 2 V at 1.65–1.98 Å
F ×1; neighbours 2 V at 1.92–2.01 Å
F ×1; neighbours 2 V at 1.90–1.96 Å
F ×1; neighbours 2 V at 1.92–1.94 Å
F ×1; neighbours 2 V at 1.92–2.01 Å
F ×1; neighbours 2 V at 1.91–1.96 Å
F ×1; neighbours 2 V at 1.93–1.95 Å
Volume 99.5 Å³ per formula unit, formation energy -21.24 eV per formula unit

---

### V4O5F7
Space group P1 (No. 1), 16 atoms in the conventional cell
Cell: a = 3.827 Å, b = 5.238 Å, c = 10.465 Å, α = 90.15 °, β = 90.49 °, γ = 90.35 °
V ×1; neighbours 2 O at 1.63–2.07 Å, 4 F at 1.92 Å
V ×1; neighbours 4 O at 1.60–2.23 Å, 2 F at 1.90–1.92 Å
V ×1; neighbours 1 O at 1.63 Å, 5 F at 1.87–2.03 Å
V ×1; neighbours 3 O at 1.61–2.24 Å, 3 F at 1.89–2.06 Å
O ×1; neighbours 2 V at 1.61–2.24 Å
O ×1; neighbours 2 V at 1.64–2.07 Å
O ×1; neighbours 2 V at 1.63–1.97 Å
O ×1; neighbours 2 V at 1.60–2.23 Å
O ×1; neighbours 2 V at 1.63–1.98 Å
F ×1; neighbours 2 V at 1.90–1.97 Å
F ×1; neighbours 2 V at 1.92 Å
F ×1; neighbours 2 V at 1.92 Å
F ×1; neighbours 2 V at 1.92 Å
F ×1; neighbours 2 V at 1.87–2.06 Å
F ×1; neighbours 2 V at 1.93 Å
F ×1; neighbours 2 V at 1.89–2.03 Å
Volume 209.7 Å³ per formula unit, formation energy -44.03 eV per formula unit

---

### V2O3F
Space group C2/m (No. 12), 48 atoms in the conventional cell
Cell: a = 9.098 Å, b = 5.914 Å, c = 9.964 Å, β = 113.99 °
V ×4; neighbours 4 O at 1.83 Å, 2 F at 2.14 Å, 1 V at 2.45 Å
V ×4; neighbours 4 O at 1.92–1.99 Å, 2 F at 2.00 Å
V ×4; neighbours 4 O at 1.93–1.99 Å, 2 F at 1.98–2.03 Å
V ×4; neighbours 6 O at 1.79–2.12 Å
O ×8; neighbours 3 V at 1.92 Å
O ×8; neighbours 3 V at 1.83–1.99 Å
O ×4; neighbours 3 V at 1.79–1.99 Å
O ×4; neighbours 3 V at 1.84–2.12 Å
F ×4; neighbours 3 V at 2.00–2.03 Å
F ×4; neighbours 3 V at 1.98–2.14 Å
Volume 61.2 Å³ per formula unit, formation energy -15.88 eV per formula unit